# Relaxed crystal structures (computed, machine-learned potential, ±0.07 eV per atom)

YTm3Pd8Sn4
Space group R-3m (No. 166), 48 atoms in the conventional cell
Cell: a = 4.699 Å, c = 46.088 Å
Y ×3 at 0.0000 0.0000 0.5000; neighbours 8 Pd at 2.90 Å, 6 Sn at 3.33 Å, 6 Y at 4.70 Å, 6 Tm at 4.72 Å
Tm ×6 at 0.6667 0.3333 0.5837; neighbours 8 Pd at 2.84–2.88 Å, 6 Sn at 3.32 Å, 9 Tm at 4.69 Å, 3 Y at 4.72 Å
Tm ×3 at 0.3333 0.6667 0.6667; neighbours 8 Pd at 2.87 Å, 6 Sn at 3.32 Å, 12 Tm at 4.69 Å
Sn ×6 at 0.0000 0.0000 0.3748; neighbours 8 Pd at 2.86–2.88 Å, 6 Tm at 3.32 Å
Sn ×6 at 0.6667 0.3333 0.4582; neighbours 8 Pd at 2.86–2.94 Å, 3 Y at 3.33 Å, 3 Tm at 3.33 Å
Pd ×6 at 0.6667 0.3333 0.3957; neighbours 4 Tm at 2.87 Å, 4 Sn at 2.88 Å, 6 Pd at 3.31–3.33 Å
Pd ×6 at 0.6667 0.3333 0.6461; neighbours 4 Sn at 2.86–2.88 Å, 4 Tm at 2.87 Å, 6 Pd at 3.31–3.33 Å
Pd ×6 at 0.3333 0.6667 0.4779; neighbours 1 Tm at 2.84 Å, 4 Sn at 2.86–2.94 Å, 3 Y at 2.90 Å, 6 Pd at 3.31–3.39 Å
Pd ×6 at 0.0000 0.0000 0.5632; neighbours 4 Sn at 2.86–2.89 Å, 3 Tm at 2.87 Å, 1 Y at 2.91 Å, 6 Pd at 3.31 Å
Volume 293.8 Å³ per formula unit, formation energy -15.90 eV per formula unit

UPd2Sn
Space group Pnma (No. 62), 16 atoms in the conventional cell
Cell: a = 7.930 Å, b = 4.932 Å, c = 7.982 Å
U ×4 at 0.8818 0.2500 0.7181; neighbours 8 Pd at 2.82–3.20 Å, 5 Sn at 3.15–3.30 Å, 4 U at 4.00–4.66 Å
Sn ×4 at 0.8751 0.2500 0.3208; neighbours 6 Pd at 2.67–3.01 Å, 5 U at 3.15–3.30 Å
Pd ×4 at 0.5725 0.2500 0.4673; neighbours 2 Sn at 2.67–2.78 Å, 5 Pd at 2.77–3.07 Å, 4 U at 2.93–3.19 Å
Pd ×4 at 0.7030 0.2500 0.0236; neighbours 4 Sn at 2.74–3.01 Å, 4 U at 2.82–3.20 Å, 3 Pd at 2.93–3.07 Å
Volume 78.0 Å³ per formula unit, formation energy -2.44 eV per formula unit

YPd2Sn
Space group Fm-3m (No. 225), 16 atoms in the conventional cell
Cell: a = 6.681 Å
Y ×4 at 0.0000 0.0000 0.0000; neighbours 8 Pd at 2.89 Å, 6 Sn at 3.34 Å, 12 Y at 4.72 Å
Sn ×4 at 0.0000 0.5000 0.0000; neighbours 8 Pd at 2.89 Å, 6 Y at 3.34 Å
Pd ×8 at 0.7500 0.7500 0.7500; neighbours 4 Sn at 2.89 Å, 4 Y at 2.89 Å, 6 Pd at 3.34 Å
Volume 74.6 Å³ per formula unit, formation energy -3.88 eV per formula unit

YPdSn
Space group Pnma (No. 62), 12 atoms in the conventional cell
Cell: a = 7.136 Å, b = 4.563 Å, c = 7.860 Å
Y ×4 at 0.4920 0.2500 0.2054; neighbours 6 Pd at 3.07–3.33 Å, 6 Sn at 3.15–3.29 Å, 6 Y at 3.64–4.56 Å
Sn ×4 at 0.8051 0.2500 0.9121; neighbours 4 Pd at 2.65–2.84 Å, 6 Y at 3.15–3.29 Å
Pd ×4 at 0.7029 0.2500 0.5840; neighbours 4 Sn at 2.65–2.84 Å, 6 Y at 3.07–3.33 Å
Volume 64.0 Å³ per formula unit, formation energy -3.19 eV per formula unit